Crystal structures (calculated, machine-learned potential, ±3 kJ/mol per atom)

Cs2TlMoF6
Space group Fm-3m (No. 225), 40 atoms in the conventional cell
Cell: a = 9.332 Å
Cs ×8 at 0.7500 0.2500 0.7500; neighbours 12 F at 3.31 Å
Tl ×4 at 0.5000 0.5000 0.5000; neighbours 6 F at 2.62 Å
Mo ×4 at 0.5000 0.0000 0.5000; neighbours 6 F at 2.04 Å
F ×24 at 0.5000 0.5000 0.7811; neighbours 1 Mo at 2.04 Å, 1 Tl at 2.62 Å, 4 Cs at 3.31 Å
Volume 203.2 Å³ per formula unit, formation energy -2499 kJ/mol

CsNS2O4F2
Space group P2_1/c (No. 14), 40 atoms in the conventional cell
Cell: a = 7.803 Å, b = 8.299 Å, c = 12.037 Å, β = 121.32 °
Cs ×4 at 0.7677 0.2380 0.4113; neighbours 9 O at 3.06–4.05 Å, 1 N at 3.19 Å, 5 F at 3.34–3.94 Å
S ×4 at 0.3593 0.1798 0.0403; neighbours 2 O at 1.42 Å, 1 N at 1.57 Å, 1 F at 1.58 Å
S ×4 at 0.2140 0.3956 0.8411; neighbours 2 O at 1.42 Å, 1 F at 1.56 Å, 1 N at 1.57 Å
N ×4 at 0.3911 0.2897 0.9465; neighbours 2 S at 1.57 Å, 1 Cs at 3.19 Å
O ×4 at 0.1734 0.0948 0.9803; neighbours 1 S at 1.43 Å, 2 Cs at 3.15–3.17 Å
O ×4 at 0.5401 0.0959 0.1245; neighbours 1 S at 1.42 Å, 3 Cs at 3.18–4.05 Å
O ×4 at 0.2896 0.4943 0.7800; neighbours 1 S at 1.42 Å, 2 Cs at 3.06–3.74 Å
O ×4 at 0.0892 0.4640 0.8830; neighbours 1 S at 1.43 Å, 2 Cs at 3.11–3.18 Å
F ×4 at 0.3392 0.3051 0.1315; neighbours 1 S at 1.58 Å, 3 Cs at 3.34–3.84 Å
F ×4 at 0.0737 0.2714 0.7345; neighbours 1 S at 1.56 Å, 2 Cs at 3.35–3.94 Å
Volume 166.5 Å³ per formula unit, formation energy -1474 kJ/mol

CsNaF3
Space group Amm2 (No. 38), 10 atoms in the conventional cell
Cell: a = 4.432 Å, b = 5.713 Å, c = 7.123 Å
Cs ×2 at 0.0000 0.0000 0.9617; neighbours 11 F at 2.90–3.35 Å
Na ×2 at 0.5000 0.0000 0.5225; neighbours 6 F at 2.23–2.42 Å
F ×4 at 0.5000 0.8334 0.2310; neighbours 2 Na at 2.28–2.42 Å, 4 Cs at 3.08–3.35 Å
F ×2 at 0.0000 0.0000 0.5550; neighbours 2 Na at 2.23 Å, 3 Cs at 2.90–2.93 Å
Volume 90.2 Å³ per formula unit, formation energy -1080 kJ/mol